# Crystal structures (calculated, ±5 kJ/mol per atom)

P2N4TeO14
Space group P-1 (No. 2), 21 atoms in the conventional cell
Cell: a = 4.907 Å, b = 6.671 Å, c = 9.272 Å, α = 77.96 °, β = 77.50 °, γ = 69.62 °
Te ×1 at 0.0000 0.0000 0.0000; neighbours 6 O at 1.85–1.97 Å
P ×2 at 0.4651 0.8650 0.2416; neighbours 4 O at 1.48–1.59 Å
N ×2 at 0.2114 0.4523 0.0933; neighbours 1 O at 1.09 Å
N ×2 at 0.5652 0.2360 0.4482; neighbours 1 O at 1.09 Å
O ×2 at 0.4828 0.6351 0.2693; neighbours 1 P at 1.48 Å
O ×2 at 0.1333 0.4642 0.2112; neighbours 1 N at 1.09 Å
O ×2 at 0.3465 0.9809 0.3804; neighbours 1 P at 1.54 Å
O ×2 at 0.7624 0.2059 0.3641; neighbours 1 N at 1.09 Å
O ×2 at 0.7815 0.2778 0.0349; neighbours 1 Te at 1.85 Å
O ×2 at 0.2727 0.0153 0.1216; neighbours 1 P at 1.57 Å, 1 Te at 1.97 Å
O ×2 at 0.7834 0.8869 0.1822; neighbours 1 P at 1.59 Å, 1 Te at 1.95 Å
Volume 274.8 Å³ per formula unit, formation energy -1799 kJ/mol

LuTiSi
Space group P4/nmm (No. 129), 6 atoms in the conventional cell, origin choice 2
Cell: a = 3.967 Å, c = 7.375 Å
Lu ×2 at 0.7500 0.7500 0.3453; neighbours 5 Si at 2.90–3.00 Å, 4 Ti at 3.23 Å, 8 Lu at 3.62–3.97 Å
Ti ×2 at 0.7500 0.2500 0.0000; neighbours 4 Si at 2.70 Å, 8 Ti at 2.81–3.97 Å, 4 Lu at 3.23 Å
Si ×2 at 0.7500 0.7500 0.7520; neighbours 4 Ti at 2.70 Å, 5 Lu at 2.90–3.00 Å
Volume 58.0 Å³ per formula unit, formation energy -203 kJ/mol

LiFe2OF3
Space group Pnma (No. 62), 28 atoms in the conventional cell
Cell: a = 10.217 Å, b = 6.084 Å, c = 5.089 Å
Li ×4 at 0.4086 0.2500 0.9753; neighbours 1 O at 1.85 Å, 3 F at 1.89–1.92 Å
Fe ×4 at 0.0000 0.5000 0.0000; neighbours 2 O at 1.94 Å, 4 F at 2.21–2.25 Å
Fe ×4 at 0.2597 0.7500 0.0010; neighbours 1 O at 1.96 Å, 5 F at 2.01–2.23 Å
O ×4 at 0.0862 0.7500 0.8387; neighbours 1 Li at 1.85 Å, 3 Fe at 1.94–1.96 Å
F ×4 at 0.5733 0.2500 0.7918; neighbours 1 Li at 1.92 Å, 3 Fe at 2.01–2.25 Å
F ×8 at 0.3348 0.4838 0.7807; neighbours 1 Li at 1.89 Å, 3 Fe at 2.11–2.23 Å
Volume 79.1 Å³ per formula unit, formation energy -1565 kJ/mol

TcI6O2
Space group Cc (No. 9), 36 atoms in the conventional cell
Cell: a = 10.715 Å, b = 13.196 Å, c = 8.146 Å, β = 98.09 °
Tc ×4 at 0.7461 0.2647 0.0117; neighbours 4 I at 2.53–2.74 Å
I ×4 at 0.8170 0.2774 0.7097; neighbours 1 Tc at 2.68 Å, 1 I at 3.22 Å
I ×4 at 0.1938 0.6672 0.2908; neighbours 1 Tc at 2.74 Å, 1 I at 3.02 Å
I ×4 at 0.8468 0.4256 0.1380; neighbours 1 O at 2.03 Å, 1 Tc at 2.53 Å
I ×4 at 0.1000 0.5942 0.9434; neighbours 1 O at 2.06 Å, 1 I at 3.02 Å
I ×4 at 0.0363 0.1345 0.4598; neighbours 1 O at 2.08 Å, 1 Tc at 2.60 Å
I ×4 at 0.9642 0.8459 0.5200; neighbours 1 O at 2.01 Å, 1 I at 3.22 Å
O ×4 at 0.0372 0.5830 0.6927; neighbours 2 I at 2.03–2.06 Å
O ×4 at 0.0119 0.0695 0.2247; neighbours 2 I at 2.01–2.08 Å
Volume 285.1 Å³ per formula unit, formation energy 82 kJ/mol